Coordination of Sm by S alone, 326 crystal sites (computed, from a machine-learned potential)

neighbours  share
8           61%
6           22%
7           11%
9           6%